Crystal structure (calculated, ±0.7 kcal/mol per atom)

### CeZrO4
Space group I4_1md (No. 109), 48 atoms in the conventional cell
Cell: a = 7.399 Å, c = 10.556 Å
Ce ×8; neighbours 8 O at 2.23–2.43 Å
Zr ×8; neighbours 8 O at 2.10–2.46 Å
O ×16; neighbours 2 Zr at 2.14–2.30 Å, 2 Ce at 2.25–2.42 Å
O ×4; neighbours 2 Ce at 2.23 Å, 2 Zr at 2.29 Å
O ×4; neighbours 2 Zr at 2.16 Å, 2 Ce at 2.43 Å
O ×4; neighbours 4 Ce at 2.23–2.32 Å
O ×4; neighbours 4 Zr at 2.10–2.46 Å
Volume 72.2 Å³ per formula unit, formation energy -519 kcal/mol

---

Crystal structures (±1.2 kcal/mol per atom)

Ce3ZrO8
Space group C2/c (No. 15), 48 atoms in the conventional cell
Cell: a = 10.618 Å, b = 10.690 Å, c = 5.341 Å, β = 90.48 °
Ce ×8 at 0.2454 0.3763 0.7433; neighbours 8 O at 2.28–2.40 Å
Ce ×4 at 0.0000 0.1264 0.7500; neighbours 8 O at 2.22–2.45 Å
Zr ×4 at 0.0000 0.3714 0.2500; neighbours 8 O at 2.08–2.53 Å
O ×8 at 0.1195 0.4867 0.4566; neighbours 2 Zr at 2.08–2.53 Å, 2 Ce at 2.29–2.34 Å
O ×8 at 0.1238 0.2434 0.5115; neighbours 3 Ce at 2.22–2.33 Å, 1 Zr at 2.35 Å
O ×8 at 0.1219 0.2652 0.0247; neighbours 1 Zr at 2.11 Å, 3 Ce at 2.33–2.45 Å
O ×8 at 0.3724 0.5085 0.5063; neighbours 4 Ce at 2.26–2.41 Å
Volume 151.6 Å³ per formula unit, formation energy −1044 kcal/mol

---

CeOs2
Space group P6_3/mmc (No. 194), 12 atoms in the conventional cell
Cell: a = 5.306 Å, c = 8.913 Å
Ce ×4 at 0.3333 0.6667 0.4318; neighbours 12 Os at 3.11–3.21 Å, 4 Ce at 3.24–3.30 Å
Os ×2 at 0.0000 0.0000 0.5000; neighbours 6 Os at 2.72 Å, 6 Ce at 3.12 Å
Os ×6 at 0.8301 0.1699 0.2500; neighbours 6 Os at 2.60–2.72 Å, 6 Ce at 3.11–3.21 Å
Volume 54.3 Å³ per formula unit, formation energy −16 kcal/mol

---

CeOs2
Space group Fd-3m (No. 227), 24 atoms in the conventional cell, origin choice 2
Cell: a = 7.579 Å
Ce ×8 at 0.6250 0.6250 0.6250; neighbours 12 Os at 3.14 Å, 4 Ce at 3.28 Å
Os ×16 at 0.7500 0.0000 0.7500; neighbours 6 Os at 2.68 Å, 6 Ce at 3.14 Å
Volume 54.4 Å³ per formula unit, formation energy −15 kcal/mol